Relaxed crystal structures (computed, ±0.05 eV per atom)

GeH4
Space group P1 (No. 1), 10 atoms in the conventional cell
Cell: a = 3.920 Å, b = 6.919 Å, c = 7.269 Å, α = 80.85 °, β = 88.71 °, γ = 88.05 °
Ge ×1 at 0.2521 0.9348 0.5713; neighbours 2 Ge at 2.33 Å
Ge ×1 at 0.7503 0.0652 0.4288; neighbours 2 Ge at 2.33 Å
H ×1 at 0.1999 0.2205 0.9535
H ×1 at 0.7904 0.7758 0.0469
H ×1 at 0.2276 0.4781 0.2523
H ×1 at 0.7664 0.5200 0.7566
H ×1 at 0.2881 0.5720 0.2756
H ×1 at 0.7256 0.4323 0.7147
H ×1 at 0.7170 0.8362 0.9621
H ×1 at 0.2825 0.1650 0.0380
Volume 97.2 Å³ per formula unit, formation energy 1.43 eV per formula unit

Na18Zn8Nb16Si21S15O144
Space group P1 (No. 1), 222 atoms in the conventional cell
Cell: a = 8.785 Å, b = 15.157 Å, c = 22.123 Å, α = 90.37 °, β = 90.05 °, γ = 90.02 °
Na: neighbours 5 to 8 O at 2.21–3.05 Å
Nb: neighbours 6 O at 1.81–2.26 Å
Zn: neighbours 4 to 6 O at 1.88–2.33 Å
Si: neighbours 4 O at 1.54–1.75 Å
S: neighbours 4 O at 1.42–1.53 Å
O: neighbours 0 to 1 Si at 1.54–1.75 Å, 0 to 1 Zn at 1.88–2.33 Å, 0 to 3 Na at 2.21–3.05 Å, 0 to 1 S at 1.42–1.53 Å, 0 to 1 Nb at 1.81–2.26 Å
Volume 2946.0 Å³ per formula unit, formation energy -531.45 eV per formula unit

C121S2Cl20
Space group P2_1/c (No. 14), 286 atoms in the conventional cell
Cell: a = 17.831 Å, b = 9.847 Å, c = 21.170 Å, β = 97.30 °
C: neighbours 0 to 3 C at 1.34–1.61 Å, 0 to 1 Cl at 1.78–1.81 Å, 0 to 2 S at 1.55 Å
S: neighbours 1 C at 1.55 Å
Cl: neighbours 1 C at 1.78–1.81 Å
Volume 1843.5 Å³ per formula unit, formation energy 39.08 eV per formula unit

KMg14Cr
Space group P-6m2 (No. 187), 16 atoms in the conventional cell
Cell: a = 6.487 Å, c = 10.437 Å
K ×1 at 0.0000 0.0000 0.0000; neighbours 12 Mg at 3.24–3.37 Å
Mg ×3 at 0.0095 0.5048 0.0000; neighbours 10 Mg at 3.15–3.35 Å, 2 K at 3.24 Å
Mg ×3 at 0.9937 0.4968 0.5000; neighbours 10 Mg at 3.07–3.31 Å, 2 Cr at 3.24 Å
Mg ×6 at 0.1673 0.8327 0.2678; neighbours 1 Cr at 3.07 Å, 10 Mg at 3.07–3.35 Å, 1 K at 3.37 Å
Mg ×2 at 0.6667 0.3333 0.2415; neighbours 12 Mg at 3.17–3.26 Å
Cr ×1 at 0.0000 0.0000 0.5000; neighbours 12 Mg at 3.07–3.24 Å
Volume 380.3 Å³ per formula unit, formation energy 2.68 eV per formula unit
Same arrangement of atoms: Mg14CuGa, Mg14FeSi, Mg14FeCu, Mg14MoZn